Crystal structure (computed, ±0.03 eV/atom)

### LiBa2Y2Fe4O10
Space group Pm (No. 6), 19 atoms in the conventional cell
Cell: a = 7.751 Å, b = 3.662 Å, c = 9.065 Å, β = 90.51 °
Ba ×1 at 0.5192 0.5000 0.9628
Ba ×1 at 0.0240 0.5000 0.0472
Li ×1 at 0.9796 0.5000 0.7161
Y ×1 at 0.9639 0.5000 0.4294
Y ×1 at 0.4775 0.5000 0.5475
Fe ×1 at 0.2752 0.0000 0.2956
Fe ×1 at 0.7588 0.0000 0.7131
Fe ×1 at 0.2217 0.0000 0.7309
Fe ×1 at 0.6992 0.0000 0.2658
O ×1 at 0.5060 0.0000 0.3987
O ×1 at 0.4800 0.0000 0.7129
O ×1 at 0.0096 0.0000 0.2824
O ×1 at 0.0134 0.0000 0.6034
O ×1 at 0.7443 0.5000 0.2374
O ×1 at 0.2059 0.5000 0.7941
O ×1 at 0.2488 0.5000 0.3840
O ×1 at 0.7540 0.5000 0.6050
O ×1 at 0.3156 0.0000 0.0961
O ×1 at 0.8035 0.0000 0.9193
Volume 257.3 Å³ per formula unit, formation energy -2.466 eV/atom

Crystal structures (±0.7 kcal/mol per atom)

### LiBa2Y2Fe4O10
Space group P1 (No. 1), 19 atoms in the conventional cell
Cell: a = 3.759 Å, b = 8.048 Å, c = 8.368 Å, α = 97.40 °, β = 91.42 °, γ = 90.02 °
Ba ×1 at 0.0052 0.0690 0.5031; neighbours 11 O at 2.71–3.64 Å
Ba ×1 at 0.9877 0.9733 0.0181; neighbours 10 O at 2.71–3.59 Å
Li ×1 at 0.7065 0.4052 0.6832; neighbours 3 O at 1.75–1.90 Å
Y ×1 at 0.0037 0.5262 0.9805; neighbours 8 O at 2.21–3.05 Å
Y ×1 at 0.0349 0.5284 0.4445; neighbours 7 O at 2.31–2.46 Å
Fe ×1 at 0.5083 0.7614 0.2458; neighbours 5 O at 1.86–2.09 Å
Fe ×1 at 0.4632 0.2095 0.8460; neighbours 4 O at 1.90–1.99 Å
Fe ×1 at 0.5088 0.2838 0.2306; neighbours 5 O at 1.88–2.39 Å
Fe ×1 at 0.5057 0.7408 0.7256; neighbours 5 O at 1.93–2.27 Å
O ×1 at 0.5232 0.7062 0.4673; neighbours 2 Fe at 1.96–2.15 Å, 2 Y at 2.32–2.39 Å, 2 Ba at 3.41–3.50 Å
O ×1 at 0.5237 0.3507 0.4884; neighbours 1 Li at 1.75 Å, 1 Fe at 2.16 Å, 2 Y at 2.38–2.46 Å, 2 Ba at 2.91–3.01 Å
O ×1 at 0.4952 0.7254 0.9938; neighbours 2 Fe at 2.09–2.27 Å, 2 Y at 2.44–2.49 Å, 2 Ba at 2.71–2.75 Å
O ×1 at 0.4982 0.3884 0.0242; neighbours 2 Fe at 1.94–2.02 Å, 2 Y at 2.21–2.26 Å
O ×1 at 0.9751 0.6076 0.7235; neighbours 1 Li at 1.90 Å, 2 Fe at 2.06–2.26 Å, 2 Y at 2.33–2.36 Å, 1 Ba at 3.59 Å
O ×1 at 0.0093 0.2956 0.2425; neighbours 2 Fe at 1.88 Å, 2 Y at 2.36–3.05 Å, 2 Ba at 3.00–3.02 Å
O ×1 at 0.0081 0.6804 0.2284; neighbours 2 Fe at 1.99 Å, 2 Y at 2.28–2.31 Å, 2 Ba at 3.12–3.64 Å
O ×1 at 0.9657 0.2645 0.8017; neighbours 1 Li at 1.86 Å, 2 Fe at 1.96–1.99 Å, 1 Y at 2.42 Å, 2 Ba at 2.78–3.14 Å
O ×1 at 0.5018 0.9945 0.2667; neighbours 2 Fe at 1.86–2.39 Å, 4 Ba at 2.71–2.79 Å
O ×1 at 0.4590 0.9809 0.7528; neighbours 2 Fe at 1.90–1.93 Å, 4 Ba at 2.83–3.11 Å
Volume 251.0 Å³ per formula unit, formation energy -1081 kcal/mol

### BaLuFe4O7
Space group F-43m (No. 216), 52 atoms in the conventional cell
Cell: a = 8.913 Å
Ba ×4 at 0.0000 0.0000 0.5000; neighbours 12 O at 3.15 Å
Lu ×4 at 0.2500 0.2500 0.7500; neighbours 6 O at 2.19 Å
Fe ×16 at 0.6307 0.1307 0.6307; neighbours 4 O at 1.93–2.02 Å
O ×24 at 0.4955 0.2500 0.7500; neighbours 2 Fe at 1.93 Å, 1 Lu at 2.19 Å, 2 Ba at 3.15 Å
O ×4 at 0.0000 0.0000 0.0000; neighbours 4 Fe at 2.02 Å
Volume 177.0 Å³ per formula unit, formation energy -657 kcal/mol

### BaLuFe4O7
Space group I-4 (No. 82), 26 atoms in the conventional cell
Cell: a = 6.185 Å, c = 9.071 Å
Ba ×2 at 0.5000 0.5000 0.5000; neighbours 12 O at 2.70–3.61 Å
Lu ×2 at 0.0000 0.5000 0.2500; neighbours 6 O at 2.20 Å
Fe ×8 at 0.0219 0.7365 0.6332; neighbours 4 O at 1.94–2.03 Å
O ×8 at 0.7054 0.6972 0.2739; neighbours 2 Fe at 1.94 Å, 1 Lu at 2.20 Å, 2 Ba at 2.70–3.61 Å
O ×4 at 0.5000 0.0000 0.5061; neighbours 2 Fe at 1.94 Å, 1 Lu at 2.21 Å, 2 Ba at 3.09 Å
O ×2 at 0.0000 0.0000 0.5000; neighbours 4 Fe at 2.03 Å
Volume 173.5 Å³ per formula unit, formation energy -664 kcal/mol